# Relaxed crystal structure (computed, ±0.7 kcal/mol per atom)

FeAuO2
Space group R-3m (No. 166), 12 atoms in the conventional cell
Cell: a = 3.027 Å, c = 18.320 Å
Fe ×3 at 0.6667 0.3333 0.3333; neighbours 6 O at 2.02 Å
Au ×3 at 0.3333 0.6667 0.1667; neighbours 2 O at 2.04 Å
O ×6 at 0.3333 0.6667 0.0554; neighbours 3 Fe at 2.02 Å, 1 Au at 2.04 Å
Volume 48.5 Å³ per formula unit, formation energy -98 kcal/mol

---

# Relaxed crystal structures (±1.2 kcal/mol per atom)

### AuGa3
Space group I4/mmm (No. 139), 8 atoms in the conventional cell
Cell: a = 4.166 Å, c = 7.975 Å
Ga ×4 at 0.5000 0.0000 0.7500; neighbours 4 Au at 2.88 Å, 8 Ga at 2.88–2.95 Å
Ga ×2 at 0.0000 0.0000 0.5000; neighbours 8 Ga at 2.88 Å, 4 Au at 2.95 Å
Au ×2 at 0.5000 0.5000 0.5000; neighbours 12 Ga at 2.88–2.95 Å
Volume 69.2 Å³ per formula unit, formation energy 2 kcal/mol
Same arrangement of atoms: Rb3Na, Mg3Pb, Tb3Dy, RbK3

### AuGa3
Space group P2_1/m (No. 11), 8 atoms in the conventional cell
Cell: a = 5.068 Å, b = 4.020 Å, c = 7.337 Å, β = 107.24 °
Ga ×2 at 0.8570 0.7500 0.0822; neighbours 4 Ga at 2.51–2.94 Å, 3 Au at 2.65–2.69 Å
Ga ×2 at 0.4610 0.7500 0.2218; neighbours 5 Ga at 2.51–2.94 Å, 2 Au at 2.64 Å
Ga ×2 at 0.2273 0.7500 0.5431; neighbours 4 Au at 2.65–2.98 Å, 5 Ga at 2.81–2.98 Å
Au ×2 at 0.1608 0.2500 0.2823; neighbours 9 Ga at 2.64–2.98 Å
Volume 71.4 Å³ per formula unit, formation energy -8 kcal/mol